# Mixtures of solids and their lowest-energy products at 0 K (computed, machine-learned potential)

Pm2O3 + Pr: no products of lower energy found
MnF4 + PdF4: no products of lower energy found
PmCl3 + NaCl: no products of lower energy found
ErN + Sr3N2: no products of lower energy found
H2S + PtS2: no products of lower energy found
NbF5 + Ru: no products of lower energy found

* * *

3 ZrF4 + 4 Ce -> 3 Zr + 4 CeF3   -11.23 ± 0.4 eV
TmI3 + La -> LaI + TmI2   -1.41 ± 0.1 eV
ZnI2 + TbI3: no products of lower energy found
2 SbBr3 + 3 Pb -> 2 Sb + 3 PbBr2   -3.03 ± 0.2 eV
NaCl + PCl3: no products of lower energy found
3 CdO + 2 Dy -> 3 Cd + Dy2O3   -11.41 ± 0.16 eV
CoCl2 + EuCl2: no products of lower energy found
CdSe + HgSe: no products of lower energy found
LaN + 2 Ta -> La + Ta2N   -0.16 ± 0.3 eV
HCl + YCl3: no products of lower energy found

* * *

Ac2S3 + ThS2: no products of lower energy found
Dy2O3 + OsO2: no products of lower energy found
BI3 + LiI: no products of lower energy found
Bi2Te3 + PdTe2: no products of lower energy found
2 PaBr5 + Ni = NiBr2 + 2 PaBr4   -52 ± 20 kJ/mol
IrO2 + Fe2O3: no products of lower energy found
CoF2 + PF5: no products of lower energy found
Ag2Te + Sr = 2 Ag + SrTe   -357 ± 15 kJ/mol
Fe2O3 + Al2O3: no products of lower energy found
B2S3 + Pm2S3: no products of lower energy found

* * *

PmI3 + SnI4: no products of lower energy found
MgF2 + DyF3: no products of lower energy found
Tl2Te + Ba -> 2 Tl + BaTe   -3.45 ± 0.15 eV
CaCl2 + HfCl4: no products of lower energy found
Dy2Te3 + Rb2Te: no products of lower energy found
BaTe + Bi2Te3: no products of lower energy found
RuTe2 + 4 K -> Ru + 2 K2Te   -5.80 ± 0.3 eV
4 AsF3 + 3 Zr -> 4 As + 3 ZrF4   -23.64 ± 0.4 eV